## Crystal structures (computed, ±0.05 eV/atom)

RbAu4In2
Space group I4/mcm (No. 140), 28 atoms in the conventional cell
Cell: a = 8.734 Å, c = 8.258 Å
Rb ×4 at 0.0000 0.0000 0.2500; neighbours 8 Au at 3.40 Å, 8 In at 3.93 Å, 2 Rb at 4.13 Å
In ×8 at 0.3541 0.8541 0.0000; neighbours 8 Au at 2.76–2.92 Å, 4 Rb at 3.93 Å
Au ×16 at 0.8508 0.6492 0.3344; neighbours 4 Au at 2.74–2.96 Å, 4 In at 2.76–2.92 Å, 2 Rb at 3.40 Å
Volume 157.5 Å³ per formula unit, formation energy -0.218 eV/atom

SmAuIn
Space group P-62m (No. 189), 9 atoms in the conventional cell
Cell: a = 7.623 Å, c = 4.081 Å
Sm ×3 at 0.0000 0.5919 0.0000; neighbours 5 Au at 3.08–3.11 Å, 6 In at 3.28–3.40 Å, 6 Sm at 4.00–4.08 Å
In ×3 at 0.0000 0.2554 0.5000; neighbours 4 Au at 2.82–2.88 Å, 6 Sm at 3.28–3.40 Å, 2 In at 3.37 Å
Au ×1 at 0.0000 0.0000 0.0000; neighbours 6 In at 2.82 Å, 3 Sm at 3.11 Å
Au ×2 at 0.6667 0.3333 0.5000; neighbours 3 In at 2.88 Å, 6 Sm at 3.08 Å
Volume 68.5 Å³ per formula unit, formation energy -0.837 eV/atom

---

## Crystal structures (±5 kJ/mol per atom)

Sm2Au2In
Space group P4/mbm (No. 127), 10 atoms in the conventional cell
Cell: a = 7.861 Å, c = 3.846 Å
Sm ×4 at 0.6723 0.1723 0.5000; neighbours 6 Au at 2.94–3.06 Å, 4 In at 3.49 Å, 7 Sm at 3.83–4.12 Å
In ×2 at 0.0000 0.0000 0.0000; neighbours 4 Au at 3.10 Å, 8 Sm at 3.49 Å
Au ×4 at 0.1273 0.6273 0.0000; neighbours 1 Au at 2.83 Å, 6 Sm at 2.94–3.06 Å, 2 In at 3.10 Å
Volume 118.8 Å³ per formula unit, formation energy −396 kJ/mol

SmAu2In
Space group Fm-3m (No. 225), 16 atoms in the conventional cell
Cell: a = 6.939 Å
Sm ×4 at 0.0000 0.0000 0.0000; neighbours 8 Au at 3.00 Å, 6 In at 3.47 Å, 12 Sm at 4.91 Å
In ×4 at 0.5000 0.0000 0.0000; neighbours 8 Au at 3.00 Å, 6 Sm at 3.47 Å
Au ×8 at 0.2500 0.2500 0.2500; neighbours 4 In at 3.00 Å, 4 Sm at 3.00 Å
Volume 83.5 Å³ per formula unit, formation energy −276 kJ/mol

Au4In3Sn
Space group Pmm2 (No. 25), 8 atoms in the conventional cell
Cell: a = 3.579 Å, b = 4.292 Å, c = 10.476 Å
In ×1 at 0.5000 0.5000 0.8539; neighbours 7 Au at 2.75–3.03 Å, 4 In at 3.53 Å
In ×1 at 0.5000 0.0000 0.1440; neighbours 7 Au at 2.79–3.02 Å
In ×1 at 0.0000 0.0000 0.6485; neighbours 7 Au at 2.76–3.07 Å, 4 In at 3.53 Å
Sn ×1 at 0.0000 0.5000 0.3523; neighbours 7 Au at 2.77–3.08 Å
Au ×1 at 0.0000 0.5000 0.0878; neighbours 1 Sn at 2.77 Å, 2 Au at 2.83 Å, 6 In at 2.86–3.03 Å
Au ×1 at 0.5000 0.5000 0.5911; neighbours 5 In at 2.75–2.86 Å, 2 Au at 2.86 Å, 2 Sn at 3.08 Å
Au ×1 at 0.5000 0.0000 0.4106; neighbours 3 In at 2.79–3.07 Å, 4 Sn at 2.86 Å, 2 Au at 2.86 Å
Au ×1 at 0.0000 0.0000 0.9119; neighbours 7 In at 2.76–3.02 Å, 2 Au at 2.83 Å
Volume 160.9 Å³ per formula unit, formation energy −147 kJ/mol

Au12In3Sn
Space group Pmm2 (No. 25), 16 atoms in the conventional cell
Cell: a = 4.733 Å, b = 11.706 Å, c = 5.089 Å
In ×1 at 0.5000 0.0000 0.3307; neighbours 12 Au at 2.90–2.95 Å
In ×2 at 0.0000 0.2490 0.6679; neighbours 12 Au at 2.90–2.96 Å
Sn ×1 at 0.5000 0.5000 0.3327; neighbours 12 Au at 2.92–2.97 Å
Au ×1 at 0.0000 0.5000 0.6689; neighbours 2 Sn at 2.92 Å, 8 Au at 2.92–2.96 Å, 2 In at 2.94 Å
Au ×1 at 0.0000 0.0000 0.6619; neighbours 4 In at 2.91 Å, 8 Au at 2.92–2.93 Å
Au ×2 at 0.5000 0.2477 0.3367; neighbours 3 In at 2.90 Å, 8 Au at 2.91–2.93 Å, 1 Sn at 2.95 Å
Au ×2 at 0.5000 0.1249 0.8342; neighbours 8 Au at 2.89–2.93 Å, 4 In at 2.90–2.95 Å
Au ×2 at 0.5000 0.6281 0.8358; neighbours 8 Au at 2.89–3.00 Å, 2 In at 2.90 Å, 2 Sn at 2.94–2.97 Å
Au ×2 at 0.0000 0.1235 0.1636; neighbours 8 Au at 2.89–2.93 Å, 4 In at 2.90–2.96 Å
Au ×2 at 0.0000 0.6259 0.1647; neighbours 8 Au at 2.90–2.96 Å, 2 Sn at 2.92 Å, 2 In at 2.92–2.95 Å
Volume 281.9 Å³ per formula unit, formation energy −184 kJ/mol